## Relaxed crystal structures (computed, ±0.05 eV per atom)

Li2CaTl
Space group I-4m2 (No. 119), 8 atoms in the conventional cell
Cell: a = 5.112 Å, c = 7.263 Å
Li ×2 at 0.0000 0.5000 0.2500
Li ×2 at 0.0000 0.0000 0.0000
Ca ×2 at 0.0000 0.0000 0.5000
Tl ×2 at 0.5000 0.0000 0.2500
Volume 94.9 Å³ per formula unit, formation energy -0.96 eV per formula unit
Same arrangement of atoms: Li2ZnHg

Li2CaTl
Space group Fm-3m (No. 225), 16 atoms in the conventional cell
Cell: a = 6.977 Å
Li ×8 at 0.7500 0.7500 0.2500
Ca ×4 at 0.5000 0.5000 0.5000
Tl ×4 at 0.0000 0.5000 0.5000
Volume 84.9 Å³ per formula unit, formation energy -1.17 eV per formula unit
Same arrangement of atoms: Mg2DyY, Mg2TmLu, PrYIn2, DyTmHg2

LiCa2Zn
Space group Imm2 (No. 44), 8 atoms in the conventional cell
Cell: a = 3.900 Å, b = 9.378 Å, c = 6.484 Å
Li ×2 at 0.5000 0.5000 0.7859
Ca ×4 at 0.5000 0.6996 0.3220
Zn ×2 at 0.0000 0.5000 0.0732
Volume 118.6 Å³ per formula unit, formation energy -0.10 eV per formula unit

Ca3Lu
Space group Pm-3m (No. 221), 4 atoms in the conventional cell
Cell: a = 5.391 Å
Ca ×3 at 0.5000 0.0000 0.0000
Lu ×1 at 0.5000 0.5000 0.5000
Volume 156.7 Å³ per formula unit, formation energy 0.66 eV per formula unit
Same arrangement of atoms: Sr3U, Mg3Zn, MgCd3, Na3Ce

CaLuMn2O6
Space group Pmc2_1 (No. 26), 20 atoms in the conventional cell
Cell: a = 7.446 Å, b = 5.204 Å, c = 5.417 Å
Ca ×2 at 0.0000 0.7383 0.4476
Lu ×2 at 0.5000 0.7650 0.5676
Mn ×4 at 0.2489 0.2542 0.5019
O ×4 at 0.3082 0.0468 0.7967
O ×4 at 0.7831 0.4430 0.1968
O ×2 at 0.5000 0.6501 0.9707
O ×2 at 0.0000 0.8276 0.0233
Volume 104.9 Å³ per formula unit, formation energy -28.02 eV per formula unit

Ca2LuNbO6
Space group Fm-3m (No. 225), 40 atoms in the conventional cell
Cell: a = 8.162 Å
Ca ×8 at 0.7500 0.7500 0.2500
Lu ×4 at 0.5000 0.0000 0.5000
Nb ×4 at 0.5000 0.0000 0.0000
O ×24 at 0.2603 0.5000 0.5000
Volume 135.9 Å³ per formula unit, formation energy -32.47 eV per formula unit
Same arrangement of atoms: Pb2InVO6, Sr2ScBiO6, Rb2NaGaCl6, Rb2HgGaCl6